La2Si4CN6 polymorphs (calculated, machine-learned potential, ±2 kcal/mol)

1) Pnma, 159.4 Å³ per formula unit, energy above the lowest 0.0 kcal/mol; a = 10.114 Å, b = 5.994 Å, c = 10.518 Å
   La: 7 to 11 N at 2.40–3.22 Å
   Si: 3 N at 1.69–1.76 Å, 1 C at 1.90–1.93 Å
   C: 4 Si at 1.90–1.93 Å
   N: 2 Si at 1.69–1.76 Å, 3 La at 2.40–3.22 Å
2) P1, 193.5 Å³ per formula unit, energy above the lowest 204.7 kcal/mol; a = 5.037 Å, b = 11.020 Å, c = 13.973 Å, α = 90.2 °, β = 93.5 °, γ = 90.0 °
   La: 4 to 6 N at 2.43–3.39 Å, 0 to 2 Si at 2.94–3.02 Å
   Si: 2 to 3 N at 1.70–1.86 Å, 1 to 2 Si at 2.37–2.52 Å, 0 to 2 La at 2.94–3.02 Å
   C: 3 N at 1.35–1.39 Å
   N: 1 to 3 Si at 1.70–1.86 Å, 0 to 3 La at 2.43–3.39 Å, 0 to 1 C at 1.35–1.39 Å